# Crystal structures (calculated, from a machine-learned potential, ±0.07 eV per atom)

### Sm2Sc3Si4
Space group Pnma (No. 62), 36 atoms in the conventional cell
Cell: a = 7.107 Å, b = 14.021 Å, c = 7.416 Å
Sm ×8 at 0.0104 0.9041 0.6738
Sc ×4 at 0.1606 0.2500 0.0032
Sc ×8 at 0.3280 0.3753 0.6753
Si ×4 at 0.0317 0.2500 0.6189
Si ×4 at 0.2861 0.2500 0.3757
Si ×8 at 0.1552 0.4607 0.9644
Volume 184.7 Å³ per formula unit, formation energy -7.87 eV per formula unit

---

### TmU3
Space group C2/m (No. 12), 16 atoms in the conventional cell
Cell: a = 11.539 Å, b = 6.402 Å, c = 5.089 Å, β = 91.00 °
Tm ×4 at 0.2886 0.0000 0.2529
U ×4 at 0.1094 0.0000 0.7457
U ×8 at 0.4485 0.7852 0.7581
Volume 94.0 Å³ per formula unit, formation energy 0.85 eV per formula unit


# Crystal structures (±0.05 eV per atom)

### Mg14ZrBi
Space group Amm2 (No. 38), 32 atoms in the conventional cell
Cell: a = 10.441 Å, b = 6.253 Å, c = 11.143 Å
Mg ×2; neighbours 12 Mg at 3.13–3.20 Å
Mg ×2; neighbours 12 Mg at 3.13–3.20 Å
Mg ×4; neighbours 8 Mg at 3.09–3.23 Å, 2 Zr at 3.19 Å, 2 Bi at 3.19 Å
Mg ×4; neighbours 12 Mg at 3.12–3.20 Å
Mg ×8; neighbours 10 Mg at 3.06–3.24 Å, 1 Zr at 3.20 Å, 1 Bi at 3.24 Å
Mg ×4; neighbours 11 Mg at 3.13–3.23 Å, 1 Zr at 3.18 Å
Mg ×4; neighbours 11 Mg at 3.13–3.24 Å, 1 Bi at 3.25 Å
Zr ×2; neighbours 2 Bi at 3.13 Å, 10 Mg at 3.18–3.20 Å
Bi ×2; neighbours 2 Zr at 3.13 Å, 10 Mg at 3.19–3.25 Å
Volume 363.8 Å³ per formula unit, formation energy −0.21 eV per formula unit

### Li6Mn9P8O32
Space group P1 (No. 1), 55 atoms in the conventional cell
Cell: a = 8.687 Å, b = 8.962 Å, c = 9.258 Å, α = 101.83 °, β = 111.56 °, γ = 100.65 °
Li ×1; neighbours 4 O at 1.85–2.38 Å
Li ×1; neighbours 4 O at 1.95–2.19 Å
Li ×1; neighbours 4 O at 1.90–1.98 Å
Li ×1; neighbours 4 O at 1.95–2.06 Å
Li ×1; neighbours 3 O at 2.00–2.10 Å
Li ×1; neighbours 3 O at 1.87–2.00 Å
Mn ×1; neighbours 5 O at 2.09–2.32 Å
Mn ×1; neighbours 6 O at 2.11–2.35 Å
Mn ×1; neighbours 6 O at 2.06–2.38 Å
Mn ×1; neighbours 5 O at 2.04–2.51 Å
Mn ×1; neighbours 5 O at 2.08–2.14 Å
Mn ×1; neighbours 5 O at 2.07–2.36 Å
Mn ×1; neighbours 6 O at 2.06–2.62 Å
Mn ×1; neighbours 6 O at 2.09–2.36 Å
Mn ×1; neighbours 6 O at 2.07–2.45 Å
P ×1; neighbours 4 O at 1.51–1.55 Å
P ×1; neighbours 4 O at 1.53 Å
P ×1; neighbours 4 O at 1.52–1.55 Å
P ×1; neighbours 4 O at 1.52–1.55 Å
P ×1; neighbours 4 O at 1.52–1.56 Å
P ×1; neighbours 4 O at 1.52–1.55 Å
P ×1; neighbours 4 O at 1.52–1.57 Å
P ×1; neighbours 4 O at 1.51–1.55 Å
O ×1; neighbours 1 P at 1.55 Å, 1 Li at 2.00 Å, 2 Mn at 2.19–2.22 Å
O ×1; neighbours 1 P at 1.57 Å, 1 Li at 2.00 Å, 2 Mn at 2.11–2.51 Å
O ×1; neighbours 1 P at 1.54 Å, 2 Mn at 2.19–2.28 Å
O ×1; neighbours 1 P at 1.52 Å, 1 Li at 2.05 Å, 1 Mn at 2.09 Å
O ×1; neighbours 1 P at 1.51 Å, 1 Mn at 2.11 Å
O ×1; neighbours 1 P at 1.54 Å, 1 Li at 1.87 Å, 1 Mn at 2.25 Å
O ×1; neighbours 1 P at 1.54 Å, 2 Mn at 2.09–2.11 Å
O ×1; neighbours 1 P at 1.55 Å, 2 Mn at 2.10–2.38 Å, 1 Li at 2.10 Å
O ×1; neighbours 1 P at 1.55 Å, 2 Mn at 2.08–2.45 Å, 1 Li at 2.38 Å
O ×1; neighbours 1 P at 1.52 Å, 1 Li at 1.88 Å, 1 Mn at 2.07 Å
O ×1; neighbours 1 P at 1.53 Å, 1 Li at 1.95 Å, 1 Mn at 2.08 Å
O ×1; neighbours 1 P at 1.55 Å, 2 Mn at 2.17–2.23 Å
O ×1; neighbours 1 P at 1.53 Å, 1 Mn at 2.09 Å, 1 Li at 2.19 Å
O ×1; neighbours 1 P at 1.51 Å, 2 Mn at 2.06–2.62 Å
O ×1; neighbours 1 P at 1.55 Å, 1 Li at 2.10 Å, 2 Mn at 2.31 Å
O ×1; neighbours 1 P at 1.54 Å, 2 Mn at 2.10–2.17 Å
O ×1; neighbours 1 P at 1.55 Å, 2 Mn at 2.10–2.36 Å, 1 Li at 2.10 Å
O ×1; neighbours 1 P at 1.55 Å, 2 Mn at 2.04–2.35 Å
O ×1; neighbours 1 P at 1.52 Å, 2 Li at 1.85–1.90 Å
O ×1; neighbours 1 P at 1.55 Å, 2 Mn at 2.13 Å
O ×1; neighbours 1 P at 1.53 Å, 1 Mn at 2.12 Å, 1 Li at 2.19 Å
O ×1; neighbours 1 P at 1.54 Å, 1 Li at 2.06 Å, 1 Mn at 2.19 Å
O ×1; neighbours 1 P at 1.52 Å, 1 Li at 1.98 Å, 1 Mn at 2.15 Å
O ×1; neighbours 1 P at 1.55 Å, 1 Li at 1.95 Å, 2 Mn at 2.14–2.33 Å
O ×1; neighbours 1 P at 1.56 Å, 2 Mn at 2.11–2.17 Å
O ×1; neighbours 1 P at 1.54 Å, 2 Mn at 2.13–2.22 Å
O ×1; neighbours 1 P at 1.55 Å, 1 Li at 1.95 Å, 2 Mn at 2.06–2.22 Å
O ×1; neighbours 1 P at 1.52 Å, 1 Li at 1.98 Å, 1 Mn at 2.08 Å
O ×1; neighbours 1 P at 1.52 Å, 1 Li at 1.91 Å, 1 Mn at 2.14 Å
O ×1; neighbours 1 P at 1.55 Å, 2 Mn at 2.14–2.36 Å
O ×1; neighbours 1 P at 1.55 Å, 2 Mn at 2.07–2.18 Å
O ×1; neighbours 1 P at 1.55 Å, 2 Li at 1.93–2.05 Å, 1 Mn at 2.22 Å
Volume 628.7 Å³ per formula unit, formation energy −138.66 eV per formula unit